Relaxed crystal structures (computed, machine-learned potential, ±0.7 kcal/mol per atom)

### Ba4Cu4Nd4MnTi3O22
Space group Pm (No. 6), 38 atoms in the conventional cell
Cell: a = 5.495 Å, b = 5.476 Å, c = 15.641 Å, β = 90.01 °
Ba ×1 at 0.9938 0.5000 0.2358; neighbours 12 O at 2.66–3.19 Å
Ba ×1 at 0.5086 0.0000 0.2355; neighbours 12 O at 2.66–3.21 Å
Ba ×1 at 0.9911 0.5000 0.7675; neighbours 12 O at 2.67–3.28 Å
Ba ×1 at 0.5093 0.0000 0.7675; neighbours 12 O at 2.66–3.28 Å
Nd ×1 at 0.0005 0.5000 0.0013; neighbours 8 O at 2.43–2.47 Å
Nd ×1 at 0.4996 0.0000 0.0012; neighbours 8 O at 2.43–2.47 Å
Nd ×1 at 0.9924 0.5000 0.4978; neighbours 12 O at 2.39–3.11 Å
Nd ×1 at 0.5056 0.0000 0.4977; neighbours 12 O at 2.38–3.11 Å
Ti ×1 at 0.5031 0.5000 0.3724; neighbours 6 O at 1.82–2.02 Å
Ti ×1 at 0.9999 0.0000 0.6260; neighbours 6 O at 1.82–2.04 Å
Ti ×1 at 0.5000 0.5000 0.6260; neighbours 6 O at 1.82–2.02 Å
Mn ×1 at 0.9985 0.0000 0.3759; neighbours 6 O at 1.82–1.95 Å
Cu ×1 at 0.0017 0.0000 0.1085; neighbours 5 O at 1.94–2.37 Å
Cu ×1 at 0.4986 0.5000 0.1082; neighbours 5 O at 1.95–2.33 Å
Cu ×1 at 0.0019 0.0000 0.8940; neighbours 5 O at 1.94–2.39 Å
Cu ×1 at 0.4982 0.5000 0.8939; neighbours 5 O at 1.94–2.38 Å
O ×2 at 0.2499 0.2497 0.0951; neighbours 2 Cu at 1.94 Å, 2 Nd at 2.43 Å, 2 Ba at 2.95 Å
O ×2 at 0.7503 0.7501 0.0973; neighbours 2 Cu at 1.95 Å, 2 Nd at 2.45 Å, 2 Ba at 2.88 Å
O ×2 at 0.2500 0.2499 0.9060; neighbours 2 Cu at 1.94 Å, 2 Nd at 2.44 Å, 2 Ba at 2.93 Å
O ×2 at 0.7501 0.7500 0.9034; neighbours 2 Cu at 1.95 Å, 2 Nd at 2.47 Å, 2 Ba at 2.85 Å
O ×1 at 0.0288 0.0000 0.2601; neighbours 1 Mn at 1.82 Å, 1 Cu at 2.37 Å, 4 Ba at 2.66–2.88 Å
O ×1 at 0.4744 0.5000 0.2567; neighbours 1 Ti at 1.82 Å, 1 Cu at 2.33 Å, 4 Ba at 2.66–2.87 Å
O ×1 at 0.0299 0.0000 0.7418; neighbours 1 Ti at 1.82 Å, 1 Cu at 2.39 Å, 4 Ba at 2.66–2.89 Å
O ×1 at 0.4708 0.5000 0.7422; neighbours 1 Ti at 1.82 Å, 1 Cu at 2.38 Å, 4 Ba at 2.67–2.89 Å
O ×2 at 0.2454 0.2478 0.3972; neighbours 1 Mn at 1.95 Å, 1 Ti at 2.02 Å, 2 Nd at 2.51 Å, 2 Ba at 3.19–3.21 Å
O ×2 at 0.7527 0.7531 0.3733; neighbours 1 Mn at 1.91 Å, 1 Ti at 1.95 Å, 2 Nd at 2.73 Å, 2 Ba at 2.88 Å
O ×2 at 0.2495 0.2501 0.5999; neighbours 2 Ti at 1.98 Å, 2 Nd at 2.53 Å, 2 Ba at 3.28 Å
O ×2 at 0.7502 0.7499 0.6250; neighbours 2 Ti at 1.94 Å, 2 Nd at 2.76 Å, 2 Ba at 2.93 Å
O ×1 at 0.9390 0.0000 0.4972; neighbours 1 Mn at 1.93 Å, 1 Ti at 2.04 Å, 4 Nd at 2.38–3.11 Å
O ×1 at 0.5581 0.5000 0.4984; neighbours 2 Ti at 1.99–2.02 Å, 4 Nd at 2.39–3.11 Å
Volume 470.6 Å³ per formula unit, formation energy -2515 kcal/mol

### SiO2
Space group C2/m (No. 12), 168 atoms in the conventional cell
Cell: a = 24.708 Å, b = 8.382 Å, c = 16.657 Å, β = 119.71 °
Si ×8 at 0.4416 0.3152 0.7874; neighbours 4 O at 1.60 Å
Si ×8 at 0.1275 0.3147 0.1128; neighbours 4 O at 1.60 Å
Si ×8 at 0.5734 0.1855 0.9023; neighbours 4 O at 1.60 Å
Si ×8 at 0.7367 0.8184 0.7803; neighbours 4 O at 1.60 Å
Si ×8 at 0.6561 0.1900 0.4024; neighbours 4 O at 1.60 Å
Si ×8 at 0.2806 0.3127 0.4005; neighbours 4 O at 1.60 Å
Si ×8 at 0.3083 0.3155 0.0932; neighbours 4 O at 1.60 Å
O ×8 at 0.7069 0.7842 0.6717; neighbours 2 Si at 1.60 Å
O ×8 at 0.3340 0.7296 0.5038; neighbours 2 Si at 1.61 Å
O ×8 at 0.7867 0.7377 0.6137; neighbours 2 Si at 1.61 Å
O ×4 at 0.3467 0.0000 0.5900; neighbours 2 Si at 1.60 Å
O ×8 at 0.9080 0.7376 0.9940; neighbours 2 Si at 1.61 Å
O ×4 at 0.2811 0.5000 0.3815; neighbours 2 Si at 1.60 Å
O ×8 at 0.4075 0.7439 0.6818; neighbours 2 Si at 1.60 Å
O ×8 at 0.3691 0.7857 0.1151; neighbours 2 Si at 1.60 Å
O ×4 at 0.4264 0.5000 0.7921; neighbours 2 Si at 1.60 Å
O ×8 at 0.7056 0.7022 0.8226; neighbours 2 Si at 1.60 Å
O ×8 at 0.0822 0.2887 0.1548; neighbours 2 Si at 1.60 Å
O ×8 at 0.4848 0.7091 0.1693; neighbours 2 Si at 1.60 Å
O ×8 at 0.1892 0.2093 0.1689; neighbours 2 Si at 1.60 Å
O ×4 at 0.8530 0.5000 0.8783; neighbours 2 Si at 1.61 Å
O ×4 at 0.4455 0.0000 0.1131; neighbours 2 Si at 1.61 Å
O ×4 at 0.7233 0.0000 0.7958; neighbours 2 Si at 1.61 Å
O ×4 at 0.3197 0.5000 0.0805; neighbours 2 Si at 1.61 Å
O ×4 at 0.2500 0.7500 0.0000; neighbours 2 Si at 1.60 Å
Volume 53.5 Å³ per formula unit, formation energy -219 kcal/mol

### Mn4O7F
Space group Cc (No. 9), 48 atoms in the conventional cell
Cell: a = 8.704 Å, b = 9.670 Å, c = 6.832 Å, β = 128.13 °
Mn ×4 at 0.4574 0.0009 0.1594; neighbours 5 O at 1.89–1.97 Å, 1 F at 2.12 Å
Mn ×4 at 0.3107 0.2468 0.8641; neighbours 6 O at 1.85–1.97 Å, 1 Mn at 2.80 Å
Mn ×4 at 0.9365 0.0049 0.6323; neighbours 5 O at 1.79–1.90 Å, 1 F at 1.97 Å, 1 Mn at 2.80 Å
Mn ×4 at 0.3066 0.2574 0.3548; neighbours 5 O at 1.83–1.94 Å, 1 F at 1.95 Å
O ×4 at 0.4353 0.4151 0.3855; neighbours 3 Mn at 1.83–1.90 Å
O ×4 at 0.4300 0.9169 0.3856; neighbours 3 Mn at 1.85–1.91 Å
O ×4 at 0.3152 0.1655 0.1168; neighbours 3 Mn at 1.88–1.92 Å
O ×4 at 0.5505 0.3348 0.1135; neighbours 3 Mn at 1.89–1.97 Å
O ×4 at 0.7136 0.0910 0.3970; neighbours 3 Mn at 1.79–1.97 Å
O ×4 at 0.5463 0.1676 0.6115; neighbours 3 Mn at 1.91–1.94 Å
O ×4 at 0.8113 0.1614 0.1089; neighbours 3 Mn at 1.88–1.96 Å
F ×4 at 0.1866 0.9087 0.8706; neighbours 3 Mn at 1.95–2.12 Å
Volume 113.1 Å³ per formula unit, formation energy -531 kcal/mol


Relaxed crystal structures (±3 kJ/mol per atom)

NdMoO2
Space group I-4m2 (No. 119), 32 atoms in the conventional cell
Cell: a = 6.115 Å, c = 12.008 Å
Nd ×8; neighbours 6 O at 2.39–2.43 Å
Mo ×8; neighbours 4 O at 2.15 Å, 3 Mo at 2.66–2.82 Å
O ×8; neighbours 2 Mo at 2.15 Å, 3 Nd at 2.39–2.43 Å
O ×8; neighbours 2 Mo at 2.16 Å, 3 Nd at 2.40 Å
Volume 56.1 Å³ per formula unit, formation energy -808 kJ/mol

---

Na14Ga6Ta2Si9S3O48
Space group P1 (No. 1), 246 atoms in the conventional cell
Cell: a = 8.842 Å, b = 15.201 Å, c = 21.685 Å, α = 90.01 °, β = 90.37 °, γ = 90.01 °
Na: neighbours 5 to 8 O at 2.21–3.05 Å
Ta: neighbours 6 O at 1.83–2.18 Å
Ga: neighbours 4 to 6 O at 1.81–2.32 Å
Si: neighbours 4 O at 1.58–1.69 Å
S: neighbours 4 O at 1.44–1.50 Å
O: neighbours 0 to 1 S at 1.44–1.50 Å, 0 to 1 Ga at 1.81–2.32 Å, 0 to 4 Na at 2.21–3.05 Å, 0 to 1 Si at 1.58–1.69 Å, 0 to 1 Ta at 1.83–2.18 Å
Volume 971.5 Å³ per formula unit, formation energy -19908 kJ/mol

---

K3V2P3O12
Space group C2/c (No. 15), 80 atoms in the conventional cell
Cell: a = 15.152 Å, b = 9.021 Å, c = 8.974 Å, β = 123.85 °
K ×4; neighbours 6 O at 2.63–2.68 Å
K ×8; neighbours 10 O at 2.51–3.24 Å, 1 P at 2.91 Å
V ×8; neighbours 6 O at 1.95–2.13 Å
P ×8; neighbours 4 O at 1.52–1.55 Å
P ×4; neighbours 4 O at 1.53 Å, 2 K at 2.91 Å
O ×8; neighbours 1 P at 1.52 Å, 1 V at 2.09 Å, 2 K at 2.63 Å
O ×8; neighbours 1 P at 1.55 Å, 1 V at 2.13 Å, 3 K at 2.51–2.68 Å
O ×8; neighbours 1 P at 1.53 Å, 1 V at 2.01 Å, 2 K at 2.52–2.67 Å
O ×8; neighbours 1 P at 1.54 Å, 1 V at 1.96 Å, 2 K at 2.72–3.24 Å
O ×8; neighbours 1 P at 1.53 Å, 1 V at 1.95 Å, 1 K at 2.68 Å
O ×8; neighbours 1 P at 1.54 Å, 1 V at 2.09 Å, 3 K at 2.72–3.19 Å
Volume 254.7 Å³ per formula unit, formation energy -4958 kJ/mol

---

BaCeSn2Se6
Space group Pmc2_1 (No. 26), 40 atoms in the conventional cell
Cell: a = 4.151 Å, b = 20.810 Å, c = 12.393 Å
Ba ×2; neighbours 9 Se at 3.23–3.88 Å
Ba ×2; neighbours 9 Se at 3.33–3.56 Å
Ce ×2; neighbours 8 Se at 3.01–3.21 Å
Ce ×2; neighbours 9 Se at 3.01–3.77 Å
Sn ×2; neighbours 8 Se at 2.85–3.46 Å
Sn ×2; neighbours 6 Se at 2.63–2.77 Å
Sn ×2; neighbours 5 Se at 2.57–2.69 Å
Sn ×2; neighbours 5 Se at 2.55–2.72 Å
Se ×2; neighbours 2 Sn at 2.75 Å, 1 Ce at 3.21 Å, 2 Ba at 3.45–3.58 Å
Se ×2; neighbours 3 Sn at 2.77–2.85 Å, 1 Ce at 3.11 Å
Se ×2; neighbours 2 Sn at 2.61 Å, 2 Ce at 3.29–3.77 Å, 1 Ba at 3.56 Å
Se ×2; neighbours 3 Sn at 2.61–3.46 Å, 1 Ce at 3.30 Å, 1 Ba at 3.88 Å
Se ×2; neighbours 1 Sn at 2.68 Å, 2 Ce at 3.01 Å, 2 Ba at 3.26 Å
Se ×2; neighbours 1 Sn at 2.69 Å, 2 Ce at 3.03 Å, 2 Ba at 3.23 Å
Se ×2; neighbours 3 Sn at 2.63–2.96 Å, 2 Ba at 3.26 Å
Se ×2; neighbours 1 Sn at 2.57 Å, 2 Ce at 3.12 Å, 2 Ba at 3.48 Å
Se ×2; neighbours 3 Sn at 2.55–3.04 Å, 2 Ba at 3.37 Å
Se ×2; neighbours 1 Sn at 2.67 Å, 2 Ce at 3.06 Å, 2 Ba at 3.35 Å
Se ×2; neighbours 1 Sn at 2.72 Å, 2 Ce at 3.03 Å, 2 Ba at 3.33 Å
Se ×2; neighbours 3 Sn at 2.63–3.44 Å, 2 Ce at 3.01 Å
Volume 267.6 Å³ per formula unit, formation energy -1281 kJ/mol